Crystal structures (calculated, from a machine-learned potential, ±1.5 kcal/mol per atom)

### Tb3ReO7
Space group Cmc2_1 (No. 36), 44 atoms in the conventional cell
Cell: a = 10.505 Å, b = 7.360 Å, c = 7.356 Å
Tb ×4 at 0.5000 0.4618 0.0083; neighbours 8 O at 2.31–3.08 Å
Tb ×8 at 0.2239 0.2953 0.2503; neighbours 7 O at 2.23–2.47 Å
Re ×4 at 0.5000 0.9983 0.9977; neighbours 6 O at 1.91–2.00 Å
O ×8 at 0.6326 0.5211 0.2510; neighbours 4 Tb at 2.23–2.35 Å
O ×8 at 0.6353 0.8294 0.9570; neighbours 1 Re at 1.91 Å, 3 Tb at 2.31–3.08 Å
O ×8 at 0.3739 0.8020 0.5395; neighbours 1 Re at 2.00 Å, 3 Tb at 2.32–2.36 Å
O ×4 at 0.5000 0.1017 0.7483; neighbours 2 Re at 1.98 Å, 2 Tb at 2.47 Å
Volume 142.2 Å³ per formula unit, formation energy -808 kcal/mol

---

### Zr5CSb3
Space group P6_3/mcm (No. 193), 18 atoms in the conventional cell
Cell: a = 8.300 Å, c = 5.847 Å
Zr ×4 at 0.3333 0.6667 0.0000; neighbours 6 Sb at 2.92 Å, 8 Zr at 2.92–3.63 Å
Zr ×6 at 0.7771 0.0000 0.7500; neighbours 2 C at 2.36 Å, 5 Sb at 2.91–3.29 Å, 10 Zr at 3.20–3.63 Å
Sb ×6 at 0.4045 0.0000 0.7500; neighbours 9 Zr at 2.91–3.29 Å, 2 Sb at 3.33 Å
C ×2 at 0.0000 0.0000 0.0000; neighbours 6 Zr at 2.36 Å
Volume 174.4 Å³ per formula unit, formation energy -196 kcal/mol
Same arrangement of atoms: Zr5SiSn3, Zr5Sn3O, Zr5Sn3C

---

### Li12Al3Si4
Space group I-43d (No. 220), 76 atoms in the conventional cell
Cell: a = 10.467 Å
Li ×48 at 0.4623 0.3839 0.8478; neighbours 6 Li at 2.58–3.18 Å, 3 Si at 2.62–2.75 Å, 2 Al at 2.74 Å
Al ×12 at 0.2500 0.6250 0.5000; neighbours 8 Li at 2.74 Å, 4 Si at 2.83 Å
Si ×16 at 0.2042 0.7958 0.2958; neighbours 9 Li at 2.62–2.75 Å, 3 Al at 2.83 Å
Volume 286.7 Å³ per formula unit, formation energy -58 kcal/mol

---

### RbMg6Mo
Space group P-6m2 (No. 187), 8 atoms in the conventional cell
Cell: a = 6.429 Å, c = 5.131 Å
Rb ×1 at 0.3333 0.6667 0.0000; neighbours 12 Mg at 3.22 Å, 6 Mo at 4.51 Å, 2 Rb at 5.13 Å
Mg ×3 at 0.8164 0.6329 0.0000; neighbours 6 Mg at 2.89–3.20 Å, 2 Mo at 3.06 Å, 2 Rb at 3.22 Å
Mg ×3 at 0.1574 0.3147 0.5000; neighbours 8 Mg at 3.04–3.39 Å, 2 Mo at 3.22 Å, 2 Rb at 3.23 Å
Mo ×1 at 0.6667 0.3333 0.5000; neighbours 12 Mg at 3.06–3.22 Å, 6 Rb at 4.51 Å
Volume 183.7 Å³ per formula unit, formation energy 84 kcal/mol

---

### LiThAu2
Space group Fm-3m (No. 225), 16 atoms in the conventional cell
Cell: a = 6.978 Å
Li ×4 at 0.0000 0.0000 0.0000; neighbours 8 Au at 3.02 Å, 6 Th at 3.49 Å
Th ×4 at 0.5000 0.5000 0.5000; neighbours 8 Au at 3.02 Å, 6 Li at 3.49 Å, 12 Th at 4.93 Å
Au ×8 at 0.7500 0.7500 0.2500; neighbours 4 Li at 3.02 Å, 4 Th at 3.02 Å
Volume 84.9 Å³ per formula unit, formation energy -48 kcal/mol
Same arrangement of atoms: YbPmPt2, YbPmCu2

---

### Li6Ag3F10
Space group Pna2_1 (No. 33), 76 atoms in the conventional cell
Cell: a = 18.568 Å, b = 8.830 Å, c = 5.481 Å
Li ×4 at 0.9793 0.1935 0.2509; neighbours 4 F at 1.82–1.91 Å
Li ×4 at 0.9677 0.4784 0.3672; neighbours 4 F at 1.84–1.92 Å
Li ×4 at 0.8970 0.0287 0.8465; neighbours 4 F at 1.81–1.88 Å
Li ×4 at 0.8530 0.2313 0.4074; neighbours 4 F at 1.81–1.89 Å
Li ×4 at 0.8003 0.7707 0.7350; neighbours 4 F at 1.80–1.89 Å
Li ×4 at 0.7811 0.9345 0.1533; neighbours 4 F at 1.84–1.95 Å
Ag ×4 at 0.9427 0.8321 0.2885; neighbours 5 F at 2.36–2.63 Å
Ag ×4 at 0.8789 0.3779 0.8766; neighbours 5 F at 2.36–2.59 Å
Ag ×4 at 0.7864 0.5992 0.2005; neighbours 5 F at 2.02–2.28 Å
F ×4 at 0.9958 0.6257 0.5853; neighbours 3 Li at 1.84–1.92 Å, 2 Ag at 2.59–2.63 Å
F ×4 at 0.9708 0.9719 0.6467; neighbours 2 Li at 1.82 Å, 2 Ag at 2.38–2.49 Å
F ×4 at 0.9424 0.3022 0.5248; neighbours 3 Li at 1.84–1.91 Å, 1 Ag at 2.36 Å
F ×4 at 0.8871 0.1520 0.1252; neighbours 3 Li at 1.81–1.88 Å, 1 Ag at 2.42 Å
F ×4 at 0.8942 0.5716 0.1995; neighbours 1 Li at 1.84 Å, 3 Ag at 2.02–2.52 Å
F ×4 at 0.8589 0.8556 0.9663; neighbours 3 Li at 1.81–1.90 Å, 1 Ag at 2.36 Å
F ×4 at 0.8221 0.1222 0.6743; neighbours 2 Li at 1.84–1.87 Å, 1 Ag at 2.03 Å
F ×4 at 0.7865 0.5652 0.7910; neighbours 2 Li at 1.86 Å, 2 Ag at 2.26–2.43 Å
F ×4 at 0.7793 0.3676 0.3820; neighbours 3 Li at 1.83–1.95 Å, 1 Ag at 2.28 Å
F ×4 at 0.7956 0.8044 0.4116; neighbours 2 Li at 1.80–1.84 Å, 1 Ag at 2.16 Å
Volume 224.6 Å³ per formula unit, formation energy -1027 kcal/mol


Crystal structure (±0.05 eV/atom)

NdSmZn2
Space group Fm-3m (No. 225), 16 atoms in the conventional cell
Cell: a = 7.239 Å
Nd ×4 at 0.5000 0.5000 0.5000
Sm ×4 at 0.0000 0.0000 0.0000
Zn ×8 at 0.2500 0.7500 0.7500
Volume 94.9 Å³ per formula unit, formation energy -0.350 eV/atom